# Crystal structures (calculated, ±0.05 eV/atom)

### LaPb2
Space group C2/m (No. 12), 6 atoms in the conventional cell
Cell: a = 5.615 Å, b = 11.218 Å, c = 3.826 Å, β = 132.21 °
La ×2 at 0.0000 0.0000 0.0000
Pb ×4 at 0.5000 0.1840 0.0000
Volume 89.2 Å³ per formula unit, formation energy -0.450 eV/atom

---

### BaZnVP2O9
Space group Pbca (No. 61), 112 atoms in the conventional cell
Cell: a = 8.818 Å, b = 9.010 Å, c = 18.460 Å
Ba ×8 at 0.6585 0.5033 0.5906
V ×8 at 0.5003 0.6602 0.7873
Zn ×8 at 0.6863 0.4093 0.9155
P ×8 at 0.9524 0.2933 0.4726
P ×8 at 0.7515 0.9079 0.7623
O ×8 at 0.6569 0.8110 0.8126
O ×8 at 0.6628 0.0097 0.7119
O ×8 at 0.0294 0.2805 0.5471
O ×8 at 0.8503 0.9976 0.8172
O ×8 at 0.5325 0.6551 0.7019
O ×8 at 0.8839 0.1360 0.4607
O ×8 at 0.0638 0.1734 0.9108
O ×8 at 0.1494 0.3206 0.7902
O ×8 at 0.3256 0.4088 0.0242
Volume 183.3 Å³ per formula unit, formation energy -2.730 eV/atom

---

### Rb3LiTbV2O8
Space group P1 (No. 1), 15 atoms in the conventional cell
Cell: a = 5.629 Å, b = 5.947 Å, c = 8.322 Å, α = 87.25 °, β = 89.59 °, γ = 64.06 °
Rb ×1 at 0.3510 0.2518 0.2106
Rb ×1 at 0.6853 0.6854 0.7643
Rb ×1 at 0.0339 0.9345 0.0044
Li ×1 at 0.1330 0.5590 0.4682
Tb ×1 at 0.9881 0.0395 0.5231
V ×1 at 0.3501 0.3386 0.7314
V ×1 at 0.6294 0.6522 0.2918
O ×1 at 0.2053 0.3011 0.9022
O ×1 at 0.6391 0.7502 0.1008
O ×1 at 0.2256 0.2392 0.5548
O ×1 at 0.7760 0.7868 0.4125
O ×1 at 0.1914 0.6811 0.6708
O ×1 at 0.7945 0.3276 0.3088
O ×1 at 0.7009 0.2009 0.7200
O ×1 at 0.2964 0.7522 0.3362
Volume 250.2 Å³ per formula unit, formation energy -2.564 eV/atom

---

### K2SnCl6
Space group P4/mnc (No. 128), 18 atoms in the conventional cell
Cell: a = 6.881 Å, c = 10.113 Å
K ×4 at 0.0000 0.5000 0.2500
Sn ×2 at 0.5000 0.5000 0.5000
Cl ×4 at 0.5000 0.5000 0.2598
Cl ×8 at 0.7125 0.7981 0.0000
Volume 239.4 Å³ per formula unit, formation energy -1.731 eV/atom
Same arrangement of atoms: K2SnBr6, K2TeBr6, Rb2UBr6, K2PtI6

---

### Li2CrP2O7
Space group P-1 (No. 2), 24 atoms in the conventional cell
Cell: a = 4.993 Å, b = 6.723 Å, c = 10.758 Å, α = 106.12 °, β = 95.37 °, γ = 96.30 °
Li ×2 at 0.8452 0.6210 0.9423
Li ×2 at 0.8325 0.2490 0.3222
Cr ×2 at 0.6438 0.4655 0.6038
P ×2 at 0.7768 0.9985 0.6205
P ×2 at 0.5188 0.0134 0.1165
O ×2 at 0.0761 0.0086 0.6522
O ×2 at 0.6975 0.1960 0.5916
O ×2 at 0.6769 0.9087 0.9901
O ×2 at 0.6566 0.1826 0.8622
O ×2 at 0.7830 0.3498 0.9797
O ×2 at 0.3037 0.5225 0.5626
O ×2 at 0.1703 0.3706 0.2667
Volume 171.0 Å³ per formula unit, formation energy -1.607 eV/atom

---

### TbWC2
Space group Pnma (No. 62), 16 atoms in the conventional cell
Cell: a = 5.696 Å, b = 3.356 Å, c = 10.788 Å
Tb ×4 at 0.0864 0.7500 0.8628
W ×4 at 0.4046 0.7500 0.1101
C ×4 at 0.1614 0.7500 0.2468
C ×4 at 0.7242 0.7500 0.9855
Volume 51.6 Å³ per formula unit, formation energy -0.366 eV/atom

---

### MgBiTiO5
Space group P2_1/c (No. 14), 64 atoms in the conventional cell
Cell: a = 5.079 Å, b = 15.384 Å, c = 10.402 Å, β = 91.38 °
Mg ×4 at 0.9881 0.4743 0.8636
Mg ×4 at 0.4672 0.4714 0.6355
Ti ×4 at 0.4131 0.6067 0.8474
Ti ×4 at 0.1108 0.3945 0.3512
Bi ×4 at 0.6777 0.2119 0.3581
Bi ×4 at 0.8312 0.7753 0.8582
O ×4 at 0.1356 0.6968 0.7878
O ×4 at 0.7831 0.0591 0.5285
O ×4 at 0.7176 0.9555 0.0337
O ×4 at 0.0172 0.1413 0.2797
O ×4 at 0.4967 0.8463 0.8255
O ×4 at 0.3705 0.3104 0.2908
O ×4 at 0.1828 0.5409 0.7139
O ×4 at 0.6309 0.8211 0.4567
O ×4 at 0.6772 0.9681 0.2859
O ×4 at 0.0305 0.6864 0.5237
Volume 101.6 Å³ per formula unit, formation energy -2.332 eV/atom

---

### Na9Mg9AlSi10O35
Space group C2 (No. 5), 128 atoms in the conventional cell
Cell: a = 24.734 Å, b = 8.565 Å, c = 6.402 Å, β = 90.03 °
Na ×4 at 0.7989 0.2672 0.0034
Na ×4 at 0.8043 0.9192 0.0011
Na ×4 at 0.5766 0.3060 0.0019
Na ×4 at 0.5978 0.9479 0.0051
Na ×2 at 0.5000 0.7017 0.0000
Mg ×4 at 0.8005 0.2647 0.5026
Mg ×4 at 0.7995 0.9313 0.5011
Mg ×4 at 0.6016 0.2645 0.5020
Mg ×4 at 0.6004 0.9341 0.5036
Mg ×2 at 0.5000 0.7746 0.5000
Al ×2 at 0.5000 0.4346 0.5000
Si ×4 at 0.4029 0.6001 0.7442
Si ×4 at 0.7995 0.5983 0.7430
Si ×4 at 0.7004 0.0979 0.7492
Si ×4 at 0.5980 0.5950 0.7461
Si ×4 at 0.4991 0.1071 0.7445
O ×4 at 0.4095 0.5862 0.9990
O ×4 at 0.8682 0.9390 0.3082
O ×4 at 0.8636 0.5987 0.3077
O ×4 at 0.7964 0.5948 0.9968
O ×4 at 0.8323 0.4398 0.6852
O ×4 at 0.7686 0.4376 0.3134
O ×4 at 0.8701 0.2555 0.3039
O ×4 at 0.8387 0.0972 0.6962
O ×4 at 0.7640 0.0991 0.3210
O ×4 at 0.8316 0.7582 0.6863
O ×4 at 0.7679 0.7580 0.3092
O ×4 at 0.5647 0.4438 0.3348
O ×4 at 0.5644 0.1016 0.3110
O ×2 at 0.5000 0.1283 0.0000
O ×4 at 0.5318 0.9484 0.6924
O ×4 at 0.5674 0.7626 0.3122
O ×4 at 0.5350 0.5928 0.6673
O ×4 at 0.5295 0.2675 0.6680
Volume 678.2 Å³ per formula unit, formation energy -2.991 eV/atom